Relaxed crystal structure (computed, ±0.03 eV/atom)

### Li11Pb2Fe3B24O48
Space group P1 (No. 1), 88 atoms in the conventional cell
Cell: a = 9.401 Å, b = 9.462 Å, c = 9.490 Å, α = 100.82 °, β = 100.68 °, γ = 100.72 °
Li: neighbours 4 to 5 O at 1.84–2.48 Å
Fe: neighbours 6 O at 1.87–2.46 Å
B: neighbours 3 to 4 O at 1.35–1.59 Å
Pb: neighbours 9 to 12 O at 2.47–3.07 Å
O: neighbours 1 to 2 B at 1.35–1.59 Å, 0 to 2 Li at 1.84–2.48 Å, 0 to 1 Pb at 2.47–3.07 Å, 0 to 2 Fe at 1.87–2.46 Å
Volume 793.1 Å³ per formula unit, formation energy -2.562 eV/atom

---

PbAlBO4 polymorphs (±5 kJ/mol)

a) Pbcn, 80.6 Å³ per formula unit, relative energy 0.9 kJ/mol; a = 7.020 Å, b = 9.811 Å, c = 9.363 Å
   Al (0.500, 0.000, 0.500): 6 O at 1.82–1.97 Å
   Al (0.000, 0.665, 0.250): 6 O at 1.83–2.00 Å
   B (0.778, 0.595, 0.753): 3 O at 1.37 Å
   Pb (0.572, 0.671, 0.049): 4 O at 2.30–2.35 Å
   O (0.331, 0.891, 0.388): 1 B at 1.37 Å, 1 Al at 1.92 Å, 1 Pb at 2.34 Å
   O (0.672, 0.696, 0.817): 1 B at 1.38 Å, 1 Al at 1.92 Å, 1 Pb at 2.30 Å
   O (0.836, 0.517, 0.330): 1 B at 1.38 Å, 2 Al at 1.97–2.00 Å
   O (0.400, 0.158, 0.430): 2 Al at 1.82 Å, 2 Pb at 2.31–2.35 Å

b) Pnma, 79.5 Å³ per formula unit, relative energy 0.0 kJ/mol; a = 6.950 Å, b = 5.718 Å, c = 8.001 Å
   Al (0.000, 0.000, 0.000): 6 O at 1.83–1.99 Å
   B (0.229, 0.750, 0.258): 3 O at 1.37 Å
   Pb (0.566, 0.250, 0.138): 4 O at 2.31–2.33 Å
   O (0.673, 0.957, 0.315): 1 B at 1.38 Å, 1 Al at 1.92 Å, 1 Pb at 2.31 Å
   O (0.600, 0.750, 0.612): 2 Al at 1.83 Å, 2 Pb at 2.31–2.33 Å
   O (0.836, 0.750, 0.097): 1 B at 1.37 Å, 2 Al at 1.99 Å

---

Ba4Zn4Pb2B14O31 polymorphs (±8 kcal/mol)

A) P3_2, 677.2 Å³ per formula unit, energy above the lowest 0.0 kcal/mol
   Ba: 9 to 10 O at 2.72–3.56 Å
   Zn: 4 O at 1.92–2.01 Å
   B: 3 to 4 O at 1.34–1.50 Å
   Pb: 4 O at 2.18–2.75 Å
   O: 1 to 2 B at 1.34–1.50 Å, 0 to 2 Ba at 2.72–3.56 Å, 0 to 2 Zn at 1.92–2.01 Å, 0 to 2 Pb at 2.18–2.75 Å

B) P1, 671.0 Å³ per formula unit, energy above the lowest 0.7 kcal/mol
   Ba: 10 to 11 O at 2.70–3.63 Å
   Zn: 4 O at 1.92–1.98 Å
   B: 3 to 4 O at 1.35–1.51 Å
   Pb: 4 to 5 O at 2.20–2.96 Å
   O: 1 to 2 B at 1.35–1.51 Å, 0 to 3 Ba at 2.70–3.63 Å, 0 to 2 Zn at 1.92–1.98 Å, 0 to 2 Pb at 2.20–2.96 Å

C) Cc, 669.8 Å³ per formula unit, energy above the lowest 0.1 kcal/mol
   Ba: 10 O at 2.71–3.58 Å
   Zn: 4 O at 1.92–2.00 Å
   B: 3 to 4 O at 1.34–1.51 Å
   Pb: 5 O at 2.20–3.06 Å
   O: 1 to 2 B at 1.34–1.51 Å, 0 to 2 Ba at 2.71–3.58 Å, 0 to 2 Zn at 1.92–2.00 Å, 0 to 2 Pb at 2.20–3.06 Å

---

Isostructural Pb6EB2O12, E = Cr, Mo and W, Cmcm (No. 63) (±0.03 eV per atom)

Pb6CrB2O12: a 18.073 Å; b 6.259 Å; c 11.680 Å; E–O distance 1.65 Å; formation energy −35.12 eV per formula unit. Pb6MoB2O12: a 18.333 Å; b 6.288 Å; c 11.662 Å; E–O distance 1.76 Å; formation energy −36.36 eV per formula unit. Pb6WB2O12: a 18.362 Å; b 6.293 Å; c 11.671 Å; E–O distance 1.78 Å; formation energy −37.06 eV per formula unit.

---

Relaxed crystal structure (±0.03 eV/atom)

BaPb2C2O6F2
Space group R-3m (No. 166), 39 atoms in the conventional cell
Cell: a = 5.127 Å, c = 23.284 Å
Ba ×3 at 0.3333 0.6667 0.6667
Pb ×6 at 0.0000 0.0000 0.7843
C ×6 at 0.6667 0.3333 0.9039
O ×18 at 0.8113 0.6225 0.9029
F ×6 at 0.0000 0.0000 0.6901
Volume 176.7 Å³ per formula unit, formation energy -2.111 eV/atom

---

BaPbO3 polymorphs (±3 kJ/mol)

1) C2/m, 76.6 Å³ per formula unit, relative energy 0.0 kJ/mol; a = 8.501 Å, b = 8.444 Å, c = 5.986 Å, β = 134.5 °
   Ba (0.247, 0.500, 0.997): 12 O at 2.68–3.38 Å
   Pb (0.750, 0.250, 0.500): 6 O at 2.14 Å
   O (0.689, 0.500, 0.445): 2 Pb at 2.14 Å, 4 Ba at 2.68–3.38 Å
   O (0.000, 0.281, 0.000): 2 Pb at 2.15 Å, 4 Ba at 2.81–3.19 Å
   O (0.000, 0.286, 0.500): 2 Pb at 2.15 Å, 4 Ba at 2.79–3.23 Å

2) Pm-3m, 76.7 Å³ per formula unit, relative energy 7.1 kJ/mol; a = 4.248 Å
   Ba (0.000, 0.000, 0.000): 12 O at 3.00 Å
   Pb (0.500, 0.500, 0.500): 6 O at 2.12 Å
   O (0.500, 0.000, 0.500): 2 Pb at 2.12 Å, 4 Ba at 3.00 Å

3) I4/mcm, 76.5 Å³ per formula unit, relative energy 0.2 kJ/mol; a = 5.957 Å, c = 8.620 Å
   Ba (0.500, 0.000, 0.250): 12 O at 2.76–3.29 Å
   Pb (0.000, 0.000, 0.000): 6 O at 2.14 Å
   O (0.704, 0.204, 0.500): 2 Pb at 2.14 Å, 4 Ba at 2.76–3.29 Å
   O (0.500, 0.500, 0.250): 2 Pb at 2.15 Å, 4 Ba at 2.98 Å

4) Imma, 76.6 Å³ per formula unit, relative energy 0.0 kJ/mol; a = 5.986 Å, b = 8.445 Å, c = 6.059 Å
   Ba (0.500, 0.250, 0.003): 12 O at 2.68–3.38 Å
   Pb (0.000, 0.000, 0.000): 6 O at 2.14 Å
   O (0.250, 0.967, 0.750): 2 Pb at 2.15 Å, 4 Ba at 2.80–3.21 Å
   O (0.000, 0.750, 0.061): 2 Pb at 2.14 Å, 4 Ba at 2.68–3.38 Å

5) Pm, 91.8 Å³ per formula unit, relative energy 169.2 kJ/mol; a = 4.301 Å, b = 5.033 Å, c = 4.314 Å, β = 100.6 °
   Ba (0.873, 0.500, 0.872): 8 O at 2.57–2.86 Å
   Pb (0.382, 0.000, 0.379): 5 O at 2.06–2.63 Å
   O (0.259, 0.500, 0.483): 1 O at 1.48 Å, 3 Ba at 2.57–2.85 Å, 2 Pb at 2.63 Å
   O (0.482, 0.500, 0.258): 1 O at 1.48 Å, 3 Ba at 2.57–2.86 Å, 2 Pb at 2.62 Å
   O (0.004, 0.000, 0.009): 1 Pb at 2.06 Å, 2 Ba at 2.62 Å

---

PbBiBO4 polymorphs (±1.1 kcal/mol)

1) Cmce, 105.7 Å³ per formula unit, energy above the lowest 0.1 kcal/mol
   Bi: 6 O at 2.17–2.53 Å
   B: 3 O at 1.36–1.39 Å
   Pb: 6 O at 2.29–2.91 Å
   O: 1 B at 1.39 Å, 1 Pb at 2.30 Å, 1 Bi at 2.37 Å
   O: 2 Bi at 2.17 Å, 2 Pb at 2.29–2.82 Å
   O: 1 B at 1.36 Å, 2 Bi at 2.53 Å, 2 Pb at 2.91 Å
2) P2_1/c, 104.4 Å³ per formula unit, energy above the lowest 0.0 kcal/mol
   Bi: 6 O at 2.13–2.69 Å
   B: 3 O at 1.37–1.39 Å
   Pb: 5 O at 2.28–2.79 Å
   O: 2 Bi at 2.13–2.22 Å, 2 Pb at 2.30–2.79 Å
   O: 1 B at 1.37 Å, 1 Pb at 2.33 Å, 1 Bi at 2.41 Å
   O: 1 B at 1.39 Å, 1 Pb at 2.28 Å, 1 Bi at 2.32 Å
   O: 1 B at 1.37 Å, 2 Bi at 2.41–2.69 Å, 1 Pb at 2.74 Å

---

Ba4Pb3BiO12 polymorphs (±7 meV/atom)

a) P4/mmm, 312.0 Å³ per formula unit, relative energy 9 meV/atom; a = 4.270 Å, c = 17.114 Å
   Ba: 12 O at 2.92–3.09 Å
   Bi: 6 O at 2.11–2.13 Å
   Pb: 6 O at 2.12–2.18 Å
   O: 0 to 2 Pb at 2.12–2.18 Å, 4 Ba at 2.92–3.09 Å, 0 to 2 Bi at 2.11–2.13 Å

b) P2/m, 311.5 Å³ per formula unit, relative energy 0 meV/atom; a = 6.076 Å, b = 6.025 Å, c = 8.508 Å, β = 90.0 °
   Ba: 12 O at 2.73–3.35 Å
   Bi: 6 O at 2.12 Å
   Pb: 6 O at 2.15–2.18 Å
   O: 1 to 2 Pb at 2.15–2.18 Å, 4 Ba at 2.73–3.35 Å, 0 to 1 Bi at 2.12 Å

c) C2/m, 311.3 Å³ per formula unit, relative energy 0 meV/atom; a = 10.453 Å, b = 6.024 Å, c = 10.453 Å, β = 109.0 °
   Ba: 12 O at 2.71–3.35 Å
   Bi: 6 O at 2.13 Å
   Pb: 6 O at 2.14–2.18 Å
   O: 0 to 1 Bi at 2.13 Å, 1 to 2 Pb at 2.14–2.18 Å, 4 Ba at 2.71–3.35 Å

---

CuPbBi3S6 polymorphs (±7 kJ/mol)

A) Pmc2_1, 254.8 Å³ per formula unit, relative energy 0.0 kJ/mol
   Cu: 4 S at 2.31–2.41 Å
   Bi: 5 to 6 S at 2.58–3.10 Å
   Pb: 7 S at 2.87–3.14 Å
   S: 1 to 4 Bi at 2.58–3.10 Å, 0 to 2 Pb at 2.87–3.14 Å, 0 to 2 Cu at 2.31–2.41 Å

B) Pmc2_1, 257.2 Å³ per formula unit, relative energy 23.1 kJ/mol
   Cu: 4 S at 2.33–2.36 Å
   Bi: 6 to 7 S at 2.58–3.36 Å
   Pb: 7 S at 2.76–3.24 Å
   S: 1 to 5 Bi at 2.58–3.36 Å, 0 to 2 Pb at 2.76–3.24 Å, 0 to 2 Cu at 2.33–2.36 Å

C) Pmn2_1, 255.0 Å³ per formula unit, relative energy 19.3 kJ/mol
   Cu: 4 S at 2.30–2.38 Å
   Bi: 6 to 7 S at 2.62–3.33 Å
   Pb: 7 S at 2.71–3.35 Å
   S: 0 to 2 Cu at 2.30–2.38 Å, 1 to 5 Bi at 2.62–3.33 Å, 0 to 2 Pb at 2.71–3.35 Å

---

PbBi2Nb2O9 polymorphs (±9 kJ/mol)

a) Fmm2, 193.9 Å³ per formula unit, energy above the lowest 2.8 kJ/mol; a = 5.579 Å, b = 24.569 Å, c = 5.659 Å
   Nb (0.500, 0.086, 0.004): 6 O at 1.86–2.13 Å
   Bi (0.500, 0.300, 0.093): 5 O at 2.13–2.58 Å
   Pb (0.000, 0.500, 0.534): 11 O at 2.36–3.00 Å
   O (0.246, 0.421, 0.717): 2 Nb at 1.87–2.13 Å, 2 Pb at 2.59–3.00 Å
   O (0.250, 0.250, 0.778): 4 Bi at 2.13–2.58 Å
   O (0.500, 0.000, 0.951): 2 Nb at 2.12 Å, 3 Pb at 2.36–2.83 Å
   O (0.000, 0.339, 0.958): 1 Nb at 1.86 Å, 1 Bi at 2.28 Å

b) Cmc2_1, 192.1 Å³ per formula unit, energy above the lowest 0.0 kJ/mol; a = 24.666 Å, b = 5.560 Å, c = 5.605 Å
   Nb (0.414, 0.749, 0.234): 6 O at 1.86–2.14 Å
   Bi (0.200, 0.727, 0.314): 6 O at 2.14–2.67 Å
   Pb (0.000, 0.243, 0.758): 9 O at 2.40–3.07 Å
   O (0.340, 0.798, 0.193): 1 Nb at 1.86 Å, 2 Bi at 2.35–2.67 Å
   O (0.073, 0.485, 0.468): 2 Nb at 1.88–2.12 Å, 2 Pb at 2.62–2.77 Å
   O (0.086, 0.026, 0.929): 2 Nb at 1.88–2.11 Å, 1 Pb at 2.62 Å
   O (0.249, 0.985, 0.510): 4 Bi at 2.14–2.64 Å
   O (0.500, 0.291, 0.685): 2 Nb at 2.14 Å, 3 Pb at 2.40–3.07 Å